# Lowest-energy products of mixtures of solids, 0 K (computed, machine-learned potential)

2 HBr + Fe → H2 + FeBr2   -1.27 ± 0.3 eV
BiI3 + PmI3: no products of lower energy found
Ce2Te3 + Li2Te: no products of lower energy found

---

HBr + Au: no products of lower energy found
Lu2Se3 + 2 Gd = Lu + 2 GdSe + LuSe   -29 ± 6 kcal/mol
MgF2 + CdF2: no products of lower energy found
2 RuCl3 + 3 CsCl = Cs3Ru2Cl9   -34 ± 2 kcal/mol
SnBr2 + PmBr3: no products of lower energy found
BBr3 + NiBr2: no products of lower energy found
GeCl4 + GaCl3: no products of lower energy found
RhCl3 + AuCl3: no products of lower energy found

---

# Polymorphs of H5BrO2 (±1.2 kcal/mol)

a) P-1, 99.9 Å³ per formula unit, relative energy 1.6 kcal/mol
   H: 1 O at 0.97–1.08 Å
   O: 2 to 3 H at 0.97–1.08 Å

b) Pc, 87.5 Å³ per formula unit, relative energy 0.0 kcal/mol
   H: 1 O at 0.97–1.06 Å
   O: 2 to 3 H at 0.97–1.06 Å

c) P1, 87.4 Å³ per formula unit, relative energy 0.0 kcal/mol
   H: 1 O at 0.97–1.06 Å
   O: 2 to 3 H at 0.97–1.06 Å

d) P2_1/c, 87.5 Å³ per formula unit, relative energy 0.1 kcal/mol
   H: 1 O at 0.97–1.05 Å
   O: 2 to 3 H at 0.97–1.05 Å

---

# Lowest-energy products of mixtures of solids, 0 K

HBr + BeBr2: no products of lower energy found

2 Rb2S + 22 Ga = 3 RbGa7 + RbGaS2
Formation energies (eV): Rb2S -3.6361; Ga 0.0000; RbGa7 -1.0609; RbGaS2 -5.1438.
ΔE = 3×(-1.0609) + 1×(-5.1438) − 2×(-3.6361) − 22×(0.0000) ≈ -1.05 ± 1 eV

AcI3 + Sn: no products of lower energy found

KCl + Nb: no products of lower energy found

---

InBr3 + GdBr3: no products of lower energy found
2 PbS + 3 Ni ⟶ Ni3Pb2S2   -18 ± 6 kcal/mol
MoCl6 + U ⟶ MoCl2 + UCl4   -196 ± 4 kcal/mol
TiCl4 + PtCl2: no products of lower energy found
2 TaBr5 + 5 Ca ⟶ 2 Ta + 5 CaBr2   -526 ± 8 kcal/mol
MgCl2 + Ta: no products of lower energy found
6 ThSe2 + As2Se3 ⟶ 2 As + 3 Th2Se5   -6 ± 20 kcal/mol
UO3 + H2O ⟶ UH2O4   -2 ± 5 kcal/mol

---

InBr3 + Os: no products of lower energy found

CaTe + EuTe: no products of lower energy found

BeF2 + ZnF2: no products of lower energy found

EuCl3 + PbCl2: no products of lower energy found

---

# Formation energy in eV/atom of A2XInBr6, Fm-3m (±0.03 eV/atom)

A \ X,Cu,Ag,Au
K,-1.251,-1.252,-1.092
Rb,-1.300,-1.306,-1.147
Cs,,-1.373,-1.214

---

# Polymorphs of Li3InBr6 (±7 meV/atom)

1) P-31c, 243.0 Å³ per formula unit, energy above the lowest 13 meV/atom
   Li: 6 Br at 2.62–2.91 Å
   Li: 6 Br at 2.72 Å
   In: 6 Br at 2.65 Å
   Br: 3 Li at 2.62–2.91 Å, 1 In at 2.65 Å
2) C2/c, 241.6 Å³ per formula unit, energy above the lowest 0 meV/atom
   Li: 6 Br at 2.65–2.81 Å
   Li: 6 Br at 2.67–2.83 Å
   In: 6 Br at 2.64–2.69 Å
   Br: 1 In at 2.64 Å, 3 Li at 2.67–2.78 Å
   Br: 1 In at 2.65 Å, 3 Li at 2.68–2.81 Å
   Br: 3 Li at 2.65–2.83 Å, 1 In at 2.69 Å

---

# Lowest-energy products of mixtures of solids, 0 K

InBr3 + 3 Na → In + 3 NaBr   -684 ± 13 kJ/mol
RuF4 + 4 K → Ru + 4 KF   -1478 ± 17 kJ/mol
Pr2Te3 + Cr2Te3: no products of lower energy found
Ho2S3 + 2 Nd → Ho + HoS + 2 NdS   -199 ± 20 kJ/mol
ZrO2 + Dy2O3: no products of lower energy found
ReF7 + HoF3: no products of lower energy found
CsF + Ga: no products of lower energy found
PtTe2 + SiTe2 → 3 Te + PtSiTe   -52 ± 20 kJ/mol
HgBr2 + ZrBr4: no products of lower energy found
LiCl + In: no products of lower energy found

---

# Crystal structures (±0.04 eV/atom)

### InSnBr3
Space group Cm (No. 8), 10 atoms in the conventional cell
Cell: a = 8.522 Å, b = 7.894 Å, c = 5.802 Å, β = 94.82 °
In ×2 at 0.4149 0.5000 0.0911; neighbours 3 Br at 3.16 Å
Sn ×2 at 0.0196 0.5000 0.4944; neighbours 6 Br at 2.80–3.03 Å
Br ×2 at 0.0460 0.5000 0.9789; neighbours 2 Sn at 2.80–3.02 Å, 1 In at 3.16 Å
Br ×4 at 0.7923 0.2438 0.4680; neighbours 2 Sn at 2.80–3.03 Å, 1 In at 3.16 Å
Volume 194.5 Å³ per formula unit, formation energy −0.725 eV/atom

### Sr2InBr5
Space group P2_1/c (No. 14), 32 atoms in the conventional cell
Cell: a = 9.274 Å, b = 8.207 Å, c = 13.163 Å, β = 90.05 °
Sr ×4 at 0.4988 0.5276 0.8218; neighbours 8 Br at 3.11–3.24 Å
Sr ×4 at 0.2494 0.5723 0.5061; neighbours 7 Br at 3.01–3.17 Å
In ×4 at 0.9906 0.5351 0.8304; neighbours 7 Br at 3.20–3.51 Å
Br ×4 at 0.9622 0.6691 0.5930; neighbours 2 Sr at 3.01–3.08 Å, 2 In at 3.20–3.32 Å
Br ×4 at 0.2807 0.3333 0.6843; neighbours 3 Sr at 3.07–3.24 Å, 1 In at 3.51 Å
Br ×4 at 0.2689 0.8095 0.7810; neighbours 3 Sr at 3.11–3.19 Å, 2 In at 3.37–3.49 Å
Br ×4 at 0.2801 0.9570 0.5023; neighbours 3 Sr at 3.13–3.17 Å, 2 In at 3.40–3.51 Å
Br ×4 at 0.4593 0.1632 0.9019; neighbours 4 Sr at 3.05–3.19 Å
Volume 250.5 Å³ per formula unit, formation energy −2.031 eV/atom

### In2ThBr6
Space group C2/c (No. 15), 36 atoms in the conventional cell
Cell: a = 8.752 Å, b = 14.391 Å, c = 8.962 Å, β = 92.70 °
Th ×4 at 0.5000 0.5598 0.2500; neighbours 8 Br at 2.87–3.06 Å
In ×8 at 0.5103 0.8472 0.0037; neighbours 7 Br at 3.26–3.53 Å
Br ×8 at 0.3076 0.0070 0.7273; neighbours 1 Th at 2.87 Å, 3 In at 3.45–3.53 Å
Br ×8 at 0.4670 0.3844 0.0578; neighbours 2 Th at 2.90–3.06 Å, 1 In at 3.39 Å
Br ×8 at 0.2975 0.7250 0.2187; neighbours 1 Th at 2.97 Å, 3 In at 3.26–3.44 Å
Volume 281.9 Å³ per formula unit, formation energy −1.438 eV/atom

### In3Ti2Br9
Space group Cc (No. 9), 56 atoms in the conventional cell
Cell: a = 7.320 Å, b = 12.683 Å, c = 17.858 Å, β = 90.47 °
Ti ×4 at 0.0043 0.6662 0.8352; neighbours 6 Br at 2.51–2.60 Å
Ti ×4 at 0.5035 0.8347 0.1703; neighbours 6 Br at 2.53–2.57 Å
In ×4 at 0.9950 0.6697 0.0499; neighbours 3 Br at 3.15–3.22 Å
In ×4 at 0.4684 0.8441 0.9413; neighbours 5 Br at 3.20–3.45 Å
In ×4 at 0.4989 0.5031 0.2200; neighbours 3 Br at 3.17–3.21 Å
Br ×4 at 0.7546 0.7504 0.2521; neighbours 2 Ti at 2.57–2.59 Å
Br ×4 at 0.0050 0.5017 0.2522; neighbours 2 Ti at 2.57–2.60 Å
Br ×4 at 0.2523 0.7519 0.2510; neighbours 2 Ti at 2.57–2.59 Å
Br ×4 at 0.2476 0.5850 0.9162; neighbours 1 Ti at 2.51 Å, 1 In at 3.22 Å
Br ×4 at 0.0050 0.8308 0.9148; neighbours 1 Ti at 2.53 Å, 2 In at 3.16–3.43 Å
Br ×4 at 0.7576 0.5851 0.9146; neighbours 1 Ti at 2.52 Å, 2 In at 3.15–3.45 Å
Br ×4 at 0.2566 0.9180 0.0884; neighbours 1 Ti at 2.55 Å, 2 In at 3.20 Å
Br ×4 at 0.5007 0.6721 0.0881; neighbours 1 Ti at 2.53 Å, 2 In at 3.19–3.42 Å
Br ×4 at 0.7468 0.9165 0.0887; neighbours 1 Ti at 2.53 Å, 2 In at 3.17–3.44 Å
Volume 414.5 Å³ per formula unit, formation energy −1.128 eV/atom